## BaCaC2O6 polymorphs (calculated, ±6 kJ/mol)

1) P2_1/m, 131.4 Å³ per formula unit, relative energy 0.0 kJ/mol
   Ba: 11 O at 2.73–3.13 Å
   Ca: 7 O at 2.30–2.50 Å
   C: 3 O at 1.26–1.30 Å
   C: 3 O at 1.27 Å
   O: 1 C at 1.30 Å, 2 Ca at 2.35–2.50 Å, 1 Ba at 2.82 Å
   O: 1 C at 1.27 Å, 3 Ba at 2.73–2.90 Å
   O: 1 C at 1.29 Å, 1 Ca at 2.30 Å, 2 Ba at 2.83–2.88 Å
   O: 1 C at 1.26 Å, 1 Ca at 2.35 Å, 2 Ba at 3.13 Å

2) P321, 131.4 Å³ per formula unit, relative energy 2.0 kJ/mol
   Ba: 10 O at 2.77–2.85 Å
   Ca: 8 O at 2.36–2.57 Å
   C: 3 O at 1.29 Å
   C: 3 O at 1.28 Å
   C: 3 O at 1.29 Å
   O: 1 C at 1.28 Å, 1 Ca at 2.36 Å, 2 Ba at 2.79–2.85 Å
   O: 1 C at 1.29 Å, 1 Ca at 2.45 Å, 2 Ba at 2.78–2.83 Å
   O: 1 C at 1.29 Å, 2 Ca at 2.53–2.57 Å, 1 Ba at 2.77 Å

* * *

## BaCaCeHfO6 polymorphs

1) P222, 147.4 Å³ per formula unit, energy above the lowest 0.0 kJ/mol; a = 8.363 Å, b = 8.380 Å, c = 8.411 Å
   Ba: 12 O at 2.64–3.56 Å
   Ca: 4 to 8 O at 2.36–3.14 Å
   Ce: 6 O at 2.19–2.25 Å
   Hf: 6 O at 2.07–2.11 Å
   O: 1 Hf at 2.07–2.11 Å, 1 Ce at 2.19–2.25 Å, 1 to 2 Ca at 2.36–3.14 Å, 1 to 3 Ba at 2.64–3.56 Å

2) C2/c, 147.4 Å³ per formula unit, energy above the lowest 3.5 kJ/mol; a = 8.365 Å, b = 8.332 Å, c = 8.461 Å, β = 90.1 °
   Ba: 10 O at 2.69–3.13 Å
   Ca: 6 O at 2.39–3.00 Å
   Ce: 6 O at 2.19–2.27 Å
   Hf: 6 O at 2.07–2.12 Å
   O: 1 Hf at 2.07–2.12 Å, 1 Ce at 2.19–2.27 Å, 0 to 2 Ca at 2.39–3.00 Å, 1 to 2 Ba at 2.69–3.13 Å

3) F-43m, 154.2 Å³ per formula unit, energy above the lowest 109.0 kJ/mol; a = 8.513 Å
   Ba: 12 O at 3.01 Å
   Ca: 12 O at 3.01 Å
   Ce: 6 O at 2.19 Å
   Hf: 6 O at 2.06 Å
   O: 1 Hf at 2.06 Å, 1 Ce at 2.19 Å, 2 Ca at 3.01 Å, 2 Ba at 3.01 Å